# Crystal structures (computed, ±0.05 eV per atom)

### NiEr2RuO6
Space group P2_1/c (No. 14), 20 atoms in the conventional cell
Cell: a = 5.201 Å, b = 5.691 Å, c = 9.092 Å, β = 124.82 °
Er ×4 at 0.2212 0.0806 0.2490; neighbours 9 O at 2.22–3.19 Å
Ni ×2 at 0.0000 0.5000 0.0000; neighbours 6 O at 2.02–2.06 Å
Ru ×2 at 0.5000 0.5000 0.5000; neighbours 6 O at 1.96–2.03 Å
O ×4 at 0.3791 0.4543 0.2545; neighbours 1 Ru at 1.96 Å, 1 Ni at 2.02 Å, 3 Er at 2.22–3.19 Å
O ×4 at 0.2595 0.8057 0.4379; neighbours 1 Ru at 2.03 Å, 1 Ni at 2.06 Å, 3 Er at 2.25–2.65 Å
O ×4 at 0.1259 0.3117 0.4415; neighbours 1 Ru at 2.01 Å, 1 Ni at 2.06 Å, 3 Er at 2.24–2.62 Å
Volume 110.5 Å³ per formula unit, formation energy -25.59 eV per formula unit

---

### Er2OsNi
Space group Fm-3m (No. 225), 16 atoms in the conventional cell
Cell: a = 6.683 Å
Er ×8 at 0.2500 0.2500 0.7500; neighbours 4 Os at 2.89 Å, 4 Ni at 2.89 Å, 6 Er at 3.34 Å
Ni ×4 at 0.0000 0.5000 0.5000; neighbours 8 Er at 2.89 Å, 6 Os at 3.34 Å
Os ×4 at 0.5000 0.5000 0.5000; neighbours 8 Er at 2.89 Å, 6 Ni at 3.34 Å
Volume 74.6 Å³ per formula unit, formation energy -1.28 eV per formula unit
Same arrangement of atoms: HfMnRh2, Pd2AgTl, LiIrGa2, Pd2ZnIn

# Crystal structure (±0.05 eV/atom)

### Er25Ni49P33
Space group P-6m2 (No. 187), 107 atoms in the conventional cell
Cell: a = 21.761 Å, c = 3.756 Å
Er ×3 at 0.5489 0.2744 0.0000; neighbours 6 P at 2.91 Å, 6 Ni at 2.91–2.92 Å, 8 Er at 3.76–3.89 Å
Er ×6 at 0.1547 0.6651 0.5000; neighbours 7 P at 2.87–3.65 Å, 8 Ni at 2.91–3.06 Å, 6 Er at 3.76–3.92 Å
Er ×3 at 0.1876 0.0938 0.0000; neighbours 12 Ni at 2.86–3.15 Å, 6 P at 2.98–3.68 Å, 4 Er at 3.76–3.98 Å
Er ×3 at 0.9048 0.4524 0.0000; neighbours 7 P at 2.89–3.64 Å, 8 Ni at 2.92–3.04 Å, 6 Er at 3.76–3.89 Å
Er ×6 at 0.7244 0.0961 0.0000; neighbours 7 P at 2.87–3.68 Å, 8 Ni at 2.91–3.06 Å, 6 Er at 3.76–3.98 Å
Er ×1 at 0.3333 0.6667 0.5000; neighbours 6 P at 2.90 Å, 6 Ni at 2.92 Å, 8 Er at 3.76–3.87 Å
Er ×3 at 0.6841 0.8420 0.5000; neighbours 6 P at 2.85–2.90 Å, 10 Ni at 2.88–3.06 Å, 4 Er at 3.76–3.82 Å
Ni ×3 at 0.0290 0.5145 0.5000; neighbours 4 P at 2.29–2.31 Å, 4 Ni at 2.68 Å, 4 Er at 3.00–3.04 Å
Ni ×3 at 0.5683 0.7841 0.0000; neighbours 3 P at 2.20–2.22 Å, 6 Er at 2.88–2.93 Å
Ni ×3 at 0.3127 0.1563 0.5000; neighbours 3 P at 2.18–2.23 Å, 6 Er at 2.93–3.01 Å
Ni ×3 at 0.9124 0.9562 0.0000; neighbours 1 P at 2.16 Å, 10 Ni at 2.42–2.86 Å, 2 Er at 3.06 Å
Ni ×3 at 0.0733 0.0367 0.5000; neighbours 8 Ni at 2.39–2.47 Å, 2 Er at 2.86 Å
Ni ×1 at 0.6667 0.3333 0.5000; neighbours 3 P at 2.23 Å, 6 Er at 2.91 Å
Ni ×6 at 0.5730 0.9699 0.0000; neighbours 4 P at 2.28–2.31 Å, 4 Ni at 2.68–2.70 Å, 4 Er at 3.01–3.06 Å
Ni ×6 at 0.0284 0.8604 0.5000; neighbours 3 P at 2.21–2.32 Å, 6 Ni at 2.42–2.70 Å, 3 Er at 2.98–3.04 Å
Ni ×3 at 0.2147 0.6074 0.0000; neighbours 3 P at 2.20–2.22 Å, 6 Er at 2.91 Å
Ni ×6 at 0.0294 0.6917 0.5000; neighbours 4 P at 2.29–2.32 Å, 4 Ni at 2.66–2.70 Å, 4 Er at 3.02–3.06 Å
Ni ×6 at 0.6661 0.1555 0.5000; neighbours 3 P at 2.20–2.23 Å, 6 Er at 2.91–2.92 Å
Ni ×6 at 0.0315 0.7791 0.0000; neighbours 4 P at 2.27–2.32 Å, 4 Ni at 2.60–2.66 Å, 4 Er at 3.03–3.15 Å
P ×3 at 0.7850 0.3925 0.5000; neighbours 3 Ni at 2.23 Å, 6 Er at 2.91–2.94 Å
P ×3 at 0.4312 0.2156 0.5000; neighbours 3 Ni at 2.23 Å, 6 Er at 2.91–2.93 Å
P ×3 at 0.4506 0.7253 0.0000; neighbours 3 Ni at 2.22 Å, 6 Er at 2.90–2.94 Å
P ×3 at 0.0982 0.5491 0.0000; neighbours 5 Ni at 2.20–2.31 Å, 5 Er at 2.88–3.64 Å
P ×6 at 0.6079 0.0389 0.5000; neighbours 5 Ni at 2.20–2.32 Å, 5 Er at 2.89–3.65 Å
P ×3 at 0.7979 0.8990 0.0000; neighbours 7 Ni at 2.16–2.32 Å, 4 Er at 2.85–3.68 Å
P ×6 at 0.0992 0.7247 0.0000; neighbours 5 Ni at 2.20–2.31 Å, 5 Er at 2.87–3.68 Å
P ×6 at 0.9595 0.7436 0.5000; neighbours 5 Ni at 2.18–2.32 Å, 4 Er at 2.87–2.98 Å
Volume 1540.2 Å³ per formula unit, formation energy -1.098 eV/atom